# Relaxed crystal structure (computed, machine-learned potential, ±0.7 kcal/mol per atom)

### NbSi4O13
Space group P-1 (No. 2), 36 atoms in the conventional cell
Cell: a = 7.489 Å, b = 8.960 Å, c = 9.828 Å, α = 90.09 °, β = 110.95 °, γ = 91.24 °
Nb ×2 at 0.9135 0.7482 0.0988; neighbours 6 O at 1.86–2.24 Å
Si ×2 at 0.5866 0.7442 0.5736; neighbours 4 O at 1.59–1.66 Å
Si ×2 at 0.5755 0.7573 0.2597; neighbours 4 O at 1.60 Å
Si ×2 at 0.7199 0.0008 0.8121; neighbours 4 O at 1.61 Å
Si ×2 at 0.2726 0.4976 0.1943; neighbours 4 O at 1.61 Å
O ×2 at 0.2370 0.3823 0.0610; neighbours 1 Si at 1.61 Å, 1 Nb at 1.94 Å
O ×2 at 0.7975 0.9114 0.9637; neighbours 1 Si at 1.61 Å, 1 Nb at 1.97 Å
O ×2 at 0.7603 0.7488 0.2116; neighbours 1 Si at 1.62 Å, 1 Nb at 1.86 Å
O ×2 at 0.0258 0.7742 0.9171; neighbours 1 Nb at 2.24 Å
O ×2 at 0.8847 0.1137 0.8004; neighbours 1 Si at 1.62 Å, 1 Nb at 1.91 Å
O ×2 at 0.0807 0.5876 0.1741; neighbours 1 Si at 1.61 Å, 1 Nb at 1.90 Å
O ×2 at 0.3504 0.7237 0.5242; neighbours 1 Si at 1.66 Å
O ×2 at 0.6483 0.7657 0.4344; neighbours 2 Si at 1.60 Å
O ×2 at 0.6687 0.5916 0.6535; neighbours 2 Si at 1.60–1.62 Å
O ×2 at 0.3440 0.1100 0.3266; neighbours 2 Si at 1.59 Å
O ×2 at 0.5565 0.3890 0.8015; neighbours 2 Si at 1.60 Å
O ×2 at 0.4617 0.9049 0.1894; neighbours 2 Si at 1.61 Å
O ×1 at 0.0000 0.5000 0.5000
O ×1 at 0.0000 0.0000 0.5000
Volume 307.8 Å³ per formula unit, formation energy -926 kcal/mol

# Relaxed crystal structures (±0.05 eV per atom)

### Na8MgZr3Si5SO24
Space group P1 (No. 1), 126 atoms in the conventional cell
Cell: a = 9.105 Å, b = 9.122 Å, c = 22.023 Å, α = 90.47 °, β = 90.02 °, γ = 119.92 °
Na: neighbours 5 to 8 O at 2.23–3.05 Å
Mg: neighbours 4 to 6 O at 1.94–2.35 Å
Zr: neighbours 6 O at 1.94–2.39 Å
Si: neighbours 4 O at 1.58–1.68 Å
S: neighbours 4 O at 1.45–1.50 Å
O: neighbours 0 to 1 S at 1.45–1.50 Å, 0 to 1 Mg at 1.94–2.35 Å, 1 to 3 Na at 2.23–3.05 Å, 0 to 1 Si at 1.58–1.68 Å, 0 to 1 Zr at 1.94–2.39 Å
Volume 528.4 Å³ per formula unit, formation energy -121.21 eV per formula unit

### BaH18O10
Space group P2_1/c (No. 14), 116 atoms in the conventional cell
Cell: a = 8.139 Å, b = 8.439 Å, c = 18.587 Å, β = 110.63 °
Ba ×4; neighbours 9 O at 2.62–3.28 Å
H ×4; neighbours 1 O at 0.99 Å
H ×4; neighbours 1 O at 0.98 Å
H ×4; neighbours 1 H at 0.74 Å
H ×4; neighbours 1 H at 0.74 Å
H ×4; neighbours 1 O at 0.99 Å
H ×4; neighbours 1 H at 0.74 Å
H ×4; neighbours 1 O at 0.98 Å
H ×4; neighbours 1 O at 0.97 Å
H ×4
H ×4; neighbours 1 O at 0.98 Å
H ×4; neighbours 1 H at 0.74 Å
H ×4; neighbours 1 O at 1.01 Å
H ×4; neighbours 1 O at 0.98 Å
H ×4
H ×4
H ×4
H ×4; neighbours 1 O at 0.97 Å
H ×4; neighbours 1 O at 0.97 Å
O ×4; neighbours 2 H at 0.97 Å
O ×4; neighbours 1 H at 0.98 Å, 1 O at 1.49 Å, 1 Ba at 2.77 Å
O ×4; neighbours 1 O at 1.34 Å, 2 Ba at 2.71–2.77 Å
O ×4; neighbours 1 H at 1.01 Å, 1 O at 1.32 Å, 1 Ba at 3.28 Å
O ×4; neighbours 1 O at 1.32 Å
O ×4; neighbours 2 H at 0.97 Å, 1 Ba at 2.80 Å
O ×4; neighbours 2 H at 0.99 Å
O ×4; neighbours 1 O at 1.34 Å, 2 Ba at 2.69–2.72 Å
O ×4; neighbours 2 H at 0.97 Å, 1 Ba at 2.98 Å
O ×4; neighbours 1 O at 1.49 Å, 1 Ba at 2.62 Å
Volume 298.7 Å³ per formula unit, formation energy -21.00 eV per formula unit

### Na2Ce2TiSiC2O12
Space group P-1 (No. 2), 40 atoms in the conventional cell
Cell: a = 4.991 Å, b = 7.534 Å, c = 13.751 Å, α = 79.31 °, β = 80.22 °, γ = 70.88 °
Na ×2; neighbours 6 O at 2.33–2.50 Å
Na ×1; neighbours 6 O at 2.36–2.44 Å
Na ×1; neighbours 6 O at 2.21–2.77 Å
Ce ×2; neighbours 10 O at 2.38–3.09 Å
Ce ×2; neighbours 10 O at 2.41–3.14 Å
Ti ×2; neighbours 6 O at 1.92–2.02 Å
Si ×2; neighbours 4 O at 1.61–1.64 Å
C ×2; neighbours 3 O at 1.27–1.31 Å
C ×2; neighbours 3 O at 1.26–1.31 Å
O ×2; neighbours 1 Si at 1.61 Å, 1 Na at 2.36 Å, 2 Ce at 2.49–2.52 Å
O ×2; neighbours 1 Si at 1.63 Å, 2 Ce at 2.42 Å
O ×2; neighbours 1 C at 1.27 Å, 3 Na at 2.34–2.77 Å, 1 Ce at 2.89 Å
O ×2; neighbours 1 C at 1.31 Å, 3 Ce at 2.46–2.66 Å
O ×2; neighbours 1 C at 1.26 Å, 2 Na at 2.21–2.43 Å, 1 Ce at 2.72 Å
O ×2; neighbours 1 Si at 1.64 Å, 1 Ti at 2.01 Å, 1 Na at 2.44 Å, 1 Ce at 2.52 Å
O ×2; neighbours 1 C at 1.27 Å, 2 Na at 2.25–2.40 Å, 1 Ce at 2.59 Å
O ×2; neighbours 1 Si at 1.64 Å, 1 Ti at 2.02 Å, 1 Na at 2.44 Å, 1 Ce at 2.52 Å
O ×2; neighbours 2 Ti at 1.92–1.93 Å, 2 Ce at 2.38–3.14 Å
O ×2; neighbours 1 C at 1.31 Å, 3 Ce at 2.48–2.66 Å
O ×2; neighbours 1 C at 1.27 Å, 2 Na at 2.33–2.49 Å, 1 Ce at 2.58 Å
O ×2; neighbours 2 Ti at 1.93 Å, 2 Ce at 2.41–3.09 Å
Volume 238.4 Å³ per formula unit, formation energy -57.14 eV per formula unit

### Er2CdGe2
Space group P4/mbm (No. 127), 10 atoms in the conventional cell
Cell: a = 7.177 Å, c = 4.121 Å
Er ×4; neighbours 6 Ge at 2.89–3.00 Å, 4 Cd at 3.35 Å, 7 Er at 3.59–4.12 Å
Cd ×2; neighbours 4 Ge at 2.85 Å, 8 Er at 3.35 Å
Ge ×4; neighbours 1 Ge at 2.50 Å, 2 Cd at 2.85 Å, 6 Er at 2.89–3.00 Å
Volume 106.1 Å³ per formula unit, formation energy -4.01 eV per formula unit
Same arrangement of atoms: Sc2AlSi2, MgHo2Ge2, La2ScSi2, Ce2ScSi2

### KNpN3O11
Space group R-3c (No. 167), 96 atoms in the conventional cell
Cell: a = 9.026 Å, c = 18.365 Å
K ×6; neighbours 14 O at 2.84–3.10 Å
Np ×6; neighbours 8 O at 1.75–2.47 Å
N ×18; neighbours 3 O at 1.21–1.27 Å
O ×12; neighbours 1 Np at 1.75 Å, 1 K at 2.84 Å
O ×36; neighbours 1 N at 1.27 Å, 1 Np at 2.47 Å, 1 K at 3.10 Å
O ×18; neighbours 1 N at 1.21 Å, 2 K at 3.05 Å
Volume 216.0 Å³ per formula unit, formation energy -18.85 eV per formula unit
Same arrangement of atoms: CsUN3O11, RbUN3O11, RbNpN3O11

### Hf2FeIr
Space group Fm-3m (No. 225), 16 atoms in the conventional cell
Cell: a = 6.422 Å
Hf ×8; neighbours 4 Fe at 2.78 Å, 4 Ir at 2.78 Å, 6 Hf at 3.21 Å
Fe ×4; neighbours 8 Hf at 2.78 Å, 6 Ir at 3.21 Å
Ir ×4; neighbours 8 Hf at 2.78 Å, 6 Fe at 3.21 Å
Volume 66.2 Å³ per formula unit, formation energy -2.62 eV per formula unit
Same arrangement of atoms: Sc2TcNi, LiMg2Pt, Ti2MnNi, NaMgCd2

### Ba3P4O13
Space group P-1 (No. 2), 40 atoms in the conventional cell
Cell: a = 7.538 Å, b = 8.602 Å, c = 10.534 Å, α = 108.14 °, β = 104.58 °, γ = 102.52 °
Ba ×2; neighbours 9 O at 2.68–3.57 Å
Ba ×2; neighbours 9 O at 2.66–3.33 Å
Ba ×1; neighbours 12 O at 2.72–3.61 Å
Ba ×1; neighbours 10 O at 2.65–3.33 Å
P ×2; neighbours 4 O at 1.49–1.60 Å
P ×2; neighbours 4 O at 1.49–1.59 Å
P ×2; neighbours 4 O at 1.50–1.65 Å
P ×2; neighbours 4 O at 1.51–1.62 Å
O ×2; neighbours 1 P at 1.51 Å, 3 Ba at 2.66–3.33 Å
O ×2; neighbours 1 P at 1.52 Å, 3 Ba at 2.72–2.87 Å
O ×2; neighbours 1 P at 1.51 Å, 3 Ba at 2.68–3.15 Å
O ×2; neighbours 2 P at 1.58–1.62 Å
O ×2; neighbours 1 P at 1.51 Å, 3 Ba at 2.67–3.27 Å
O ×2; neighbours 1 P at 1.50 Å, 3 Ba at 2.70–3.39 Å
O ×2; neighbours 1 P at 1.53 Å, 3 Ba at 2.69–2.87 Å
O ×2; neighbours 2 P at 1.59–1.65 Å, 1 Ba at 3.57 Å
O ×2; neighbours 1 P at 1.49 Å, 2 Ba at 2.65–2.90 Å
O ×2; neighbours 1 P at 1.50 Å, 3 Ba at 2.74–3.33 Å
O ×2; neighbours 1 P at 1.49 Å, 2 Ba at 2.69–2.76 Å
O ×2; neighbours 2 P at 1.59 Å, 1 Ba at 3.61 Å
O ×2; neighbours 1 P at 1.49 Å, 2 Ba at 2.67–2.74 Å
Volume 297.5 Å³ per formula unit, formation energy -60.46 eV per formula unit

### CeSe2
Space group Fmm2 (No. 42), 12 atoms in the conventional cell
Cell: a = 4.056 Å, b = 12.537 Å, c = 6.997 Å
Ce ×4; neighbours 6 Se at 2.86–2.88 Å
Se ×8; neighbours 3 Ce at 2.86–2.88 Å
Volume 88.9 Å³ per formula unit, formation energy -4.32 eV per formula unit